# Relaxed crystal structure (computed, from a machine-learned potential, ±1.2 kcal/mol per atom)

CrRe3B4
Space group Imm2 (No. 44), 16 atoms in the conventional cell
Cell: a = 3.006 Å, b = 3.011 Å, c = 16.979 Å
Cr ×2 at 0.5000 0.0000 0.0552; neighbours 7 B at 2.19–2.43 Å, 6 Re at 2.76 Å, 4 Cr at 3.01 Å
Re ×2 at 0.0000 0.0000 0.1914; neighbours 7 B at 2.25–2.63 Å, 2 Cr at 2.76 Å, 8 Re at 2.89–3.01 Å
Re ×2 at 0.5000 0.0000 0.4514; neighbours 7 B at 2.23–2.33 Å, 4 Cr at 2.76 Å, 6 Re at 2.89–3.01 Å
Re ×2 at 0.5000 0.5000 0.3064; neighbours 7 B at 2.23–2.67 Å, 10 Re at 2.89–3.01 Å
B ×2 at 0.0000 0.5000 0.4120; neighbours 2 B at 1.87 Å, 6 Re at 2.23–2.34 Å, 1 Cr at 2.43 Å
B ×2 at 0.0000 0.0000 0.3465; neighbours 2 B at 1.87 Å, 7 Re at 2.23–2.63 Å
B ×2 at 0.0000 0.5000 0.0882; neighbours 2 B at 1.82 Å, 4 Cr at 2.20 Å, 3 Re at 2.31 Å
B ×2 at 0.5000 0.5000 0.1489; neighbours 2 B at 1.82 Å, 2 Cr at 2.19 Å, 5 Re at 2.25–2.67 Å
Volume 76.8 Å³ per formula unit, formation energy -31 kcal/mol